Crystal structures of SrPr3 (calculated, ±3 kJ/mol)

A) Pm-3m, 148.7 Å³ per formula unit, energy above the lowest 5.6 kJ/mol; a = 5.298 Å
   Sr (0.000, 0.000, 0.000): 12 Pr at 3.75 Å
   Pr (0.000, 0.500, 0.500): 8 Pr at 3.75 Å, 4 Sr at 3.75 Å

B) P6_3/mmc, 150.6 Å³ per formula unit, energy above the lowest 0.0 kJ/mol; a = 7.604 Å, c = 6.015 Å
   Sr (0.667, 0.333, 0.250): 12 Pr at 3.78–3.80 Å
   Pr (0.319, 0.160, 0.750): 8 Pr at 3.64–3.96 Å, 4 Sr at 3.78–3.80 Å

Relaxed crystal structure (±3 kJ/mol per atom)

### BaSrCoPrO6
Space group P4_2/mmc (No. 131), 20 atoms in the conventional cell
Cell: a = 5.716 Å, c = 8.072 Å
Ba ×2 at 0.5000 0.5000 0.2500; neighbours 12 O at 2.86–2.88 Å
Sr ×2 at 0.0000 0.0000 0.2500; neighbours 12 O at 2.84–2.86 Å
Pr ×2 at 0.0000 0.5000 0.0000; neighbours 6 O at 2.14 Å
Co ×2 at 0.5000 0.0000 0.0000; neighbours 6 O at 1.89 Å
O ×8 at 0.7385 0.7688 0.0000; neighbours 1 Co at 1.90 Å, 1 Pr at 2.14 Å, 2 Sr at 2.84 Å, 2 Ba at 2.88 Å
O ×4 at 0.0000 0.5000 0.2656; neighbours 1 Co at 1.89 Å, 1 Pr at 2.14 Å, 2 Ba at 2.86 Å, 2 Sr at 2.86 Å
Volume 131.8 Å³ per formula unit, formation energy -2493 kJ/mol
Same arrangement of atoms: EuAlInWO6, KBaLaSeO6, KBaEuWO6, KTbEuNbO6

Crystal structures of Sr2CuPr2MnO8 (±2 kcal/mol)

1) P4/mmm, 179.8 Å³ per formula unit, relative energy 0.0 kcal/mol
   Sr: 9 O at 2.46–2.72 Å
   Pr: 9 O at 2.20–2.68 Å
   Mn: 6 O at 1.89–2.33 Å
   Cu: 6 O at 1.89–2.03 Å
   O: 0 to 4 Pr at 2.20–2.68 Å, 0 to 2 Mn at 1.89–2.33 Å, 0 to 4 Sr at 2.46–2.72 Å, 0 to 2 Cu at 1.89–2.03 Å

2) P1, 190.3 Å³ per formula unit, relative energy 27.2 kcal/mol
   Sr: 8 to 9 O at 2.47–3.22 Å
   Pr: 7 to 9 O at 2.20–2.83 Å
   Mn: 4 O at 1.83–1.95 Å
   Cu: 5 O at 1.83–2.46 Å
   O: 0 to 2 Cu at 1.83–2.46 Å, 0 to 4 Sr at 2.47–3.22 Å, 0 to 4 Pr at 2.20–2.83 Å, 0 to 2 Mn at 1.83–1.95 Å

Crystal structures of BaSrCoPrO6 (±6 kJ/mol)

A) P4_2/mmc, 131.8 Å³ per formula unit, energy above the lowest 0.0 kJ/mol
   Ba: 12 O at 2.86–2.88 Å
   Sr: 12 O at 2.84–2.86 Å
   Pr: 6 O at 2.14 Å
   Co: 6 O at 1.89 Å
   O: 1 Co at 1.90 Å, 1 Pr at 2.14 Å, 2 Sr at 2.84 Å, 2 Ba at 2.88 Å
   O: 1 Co at 1.89 Å, 1 Pr at 2.14 Å, 2 Ba at 2.86 Å, 2 Sr at 2.86 Å

B) F-43m, 132.0 Å³ per formula unit, energy above the lowest 2.7 kJ/mol
   Ba: 12 O at 2.86 Å
   Sr: 12 O at 2.86 Å
   Pr: 6 O at 2.15 Å
   Co: 6 O at 1.90 Å
   O: 1 Co at 1.90 Å, 1 Pr at 2.15 Å, 2 Sr at 2.86 Å, 2 Ba at 2.86 Å

Crystal structures of Sr3PrMn4O12 (±3 kcal/mol)

1) Amm2, 220.6 Å³ per formula unit, relative energy 0.0 kcal/mol; a = 7.569 Å, b = 7.581 Å, c = 7.687 Å
   Sr: 12 O at 2.56–2.95 Å
   Pr: 12 O at 2.48–2.93 Å
   Mn: 6 O at 1.90–1.93 Å
   O: 2 Mn at 1.90–1.93 Å, 0 to 2 Pr at 2.48–2.93 Å, 2 to 4 Sr at 2.56–2.95 Å

2) Im-3m, 220.3 Å³ per formula unit, relative energy 0.9 kcal/mol; a = 7.609 Å
   Sr: 12 O at 2.69–2.74 Å
   Pr: 12 O at 2.64 Å
   Mn: 6 O at 1.90 Å
   O: 2 Mn at 1.90 Å, 1 Pr at 2.64 Å, 3 Sr at 2.69–2.74 Å

Relaxed crystal structure (±0.03 eV per atom)

### PrTaO4
Space group P2_1/c (No. 14), 24 atoms in the conventional cell
Cell: a = 7.571 Å, b = 5.465 Å, c = 7.700 Å, β = 100.01 °
Pr ×4 at 0.8487 0.2263 0.1016
Ta ×4 at 0.6655 0.7315 0.3082
O ×4 at 0.8341 0.5093 0.8687
O ×4 at 0.8834 0.9879 0.8323
O ×4 at 0.6666 0.8491 0.0566
O ×4 at 0.5587 0.4108 0.2004
Volume 78.4 Å³ per formula unit, formation energy -21.09 eV per formula unit

Mixtures of solids and their lowest-energy products at 0 K

Pr2Te3 + Er2Te3: no products of lower energy found
3 PuO2 + 4 Sm → 3 Pu + 2 Sm2O3   -503 ± 20 kJ/mol
DyCl3 + Mo: no products of lower energy found
Dy2O3 + 2 PtO2 → Dy2Pt2O7   -182 ± 18 kJ/mol
2 Ce2S3 + 3 GeS2 → Ce4Ge3S12   -65 ± 40 kJ/mol
LuBr3 + LaBr3: no products of lower energy found
TmI3 + NiI2: no products of lower energy found
Tl2O3 + Gd2O3: no products of lower energy found

Pr2Te3 + TiTe2: no products of lower energy found
RbI + Pt: no products of lower energy found
In2O3 + Y2O3 = 2 YInO3   -0.03 ± 0.17 eV
VCl5 + 5 Rb = V + 5 RbCl   -16.38 ± 0.2 eV
HfCl4 + VCl5: no products of lower energy found
2 AsI3 + 3 Sr = 2 As + 3 SrI2   -16.17 ± 0.2 eV

Crystal structures of LiSrPrTeO6 (±6 kJ/mol)

a) Pc, 122.8 Å³ per formula unit, relative energy 0.0 kJ/mol
   Sr: 12 O at 2.48–3.28 Å
   Li: 6 O at 2.08–2.18 Å
   Pr: 10 O at 2.39–3.27 Å, 1 Te at 3.24 Å
   Te: 6 O at 1.91 Å, 1 Pr at 3.24 Å
   O: 1 Te at 1.91 Å, 1 Li at 2.08–2.18 Å, 1 to 2 Pr at 2.39–3.27 Å, 2 Sr at 2.48–3.28 Å

b) Cm, 121.0 Å³ per formula unit, relative energy 9.4 kJ/mol
   Sr: 12 O at 2.45–3.16 Å
   Li: 6 O at 2.07–2.14 Å
   Pr: 12 O at 2.37–3.24 Å
   Te: 6 O at 1.90–1.92 Å
   O: 1 Te at 1.90–1.92 Å, 1 Li at 2.07–2.14 Å, 2 Sr at 2.45–3.16 Å, 2 Pr at 2.37–3.24 Å

Mixtures of solids and their lowest-energy products at 0 K

5 Pr2Te3 + 5 CrTe3 -> Cr5Te8 + 2 Pr2Te5 + 6 PrTe2   -2.51 ± 1.2 eV
AcI3 + Lu: no products of lower energy found
RhI3 + 3 Bi -> BiI3 + RhBi2   -0.92 ± 0.14 eV
Nd2Te3 + 3 Eu -> 2 Nd + 3 EuTe   -3.39 ± 0.3 eV